Crystal structure (computed, machine-learned potential, ±0.03 eV/atom)

PbBi6P4O20
Space group P-1 (No. 2), 31 atoms in the conventional cell
Cell: a = 6.944 Å, b = 7.554 Å, c = 9.148 Å, α = 107.36 °, β = 93.27 °, γ = 112.00 °
Bi ×2 at 0.1941 0.6935 0.6714; neighbours 6 O at 2.11–2.88 Å
Bi ×2 at 0.5635 0.2130 0.9167; neighbours 8 O at 2.24–2.76 Å
Bi ×2 at 0.6696 0.8762 0.4916; neighbours 6 O at 2.16–2.74 Å
P ×2 at 0.9519 0.7302 0.2424; neighbours 4 O at 1.54 Å
P ×2 at 0.3485 0.4031 0.2601; neighbours 4 O at 1.54 Å
Pb ×1 at 0.0000 0.0000 0.0000; neighbours 10 O at 2.53–3.08 Å
O ×2 at 0.1271 0.8290 0.1598; neighbours 1 P at 1.54 Å, 1 Bi at 2.40 Å, 1 Pb at 2.53 Å
O ×2 at 0.1332 0.2639 0.2814; neighbours 1 P at 1.54 Å, 1 Bi at 2.46 Å, 1 Pb at 2.60 Å
O ×2 at 0.7864 0.8212 0.2398; neighbours 1 P at 1.55 Å, 2 Bi at 2.46–2.63 Å, 1 Pb at 3.08 Å
O ×2 at 0.6731 0.0951 0.1004; neighbours 3 Bi at 2.11–2.33 Å, 1 Pb at 2.75 Å
O ×2 at 0.3744 0.6254 0.3189; neighbours 1 P at 1.54 Å, 2 Bi at 2.29–2.76 Å
O ×2 at 0.3569 0.3355 0.0856; neighbours 1 P at 1.54 Å, 1 Bi at 2.39 Å, 1 Pb at 2.66 Å
O ×2 at 0.5571 0.0315 0.3670; neighbours 4 Bi at 2.16–2.57 Å
O ×2 at 0.5246 0.3833 0.3556; neighbours 1 P at 1.54 Å, 2 Bi at 2.24–2.74 Å
O ×2 at 0.0433 0.7854 0.4159; neighbours 1 P at 1.55 Å, 2 Bi at 2.43–2.88 Å
O ×2 at 0.8514 0.4970 0.1641; neighbours 1 P at 1.54 Å, 2 Bi at 2.33–2.66 Å
Volume 416.8 Å³ per formula unit, formation energy -1.926 eV/atom